# Relaxed crystal structures (calculated, from a machine-learned potential, ±3 kJ/mol per atom)

### Ba3V2Se4O16
Space group P2_1/c (No. 14), 100 atoms in the conventional cell
Cell: a = 8.926 Å, b = 15.361 Å, c = 14.143 Å, β = 126.69 °
Ba ×4 at 0.8319 0.6771 0.0839; neighbours 11 O at 2.67–3.08 Å
Ba ×4 at 0.3863 0.6915 0.6457; neighbours 11 O at 2.70–3.13 Å
Ba ×4 at 0.4877 0.9097 0.8937; neighbours 11 O at 2.68–3.38 Å
V ×4 at 0.8807 0.7917 0.8834; neighbours 5 O at 1.64–1.99 Å
V ×4 at 0.4616 0.5065 0.8441; neighbours 5 O at 1.64–2.02 Å
Se ×4 at 0.8320 0.6201 0.7218; neighbours 3 O at 1.66–1.77 Å
Se ×4 at 0.0336 0.9558 0.8912; neighbours 3 O at 1.66–1.74 Å
Se ×4 at 0.8225 0.4381 0.9448; neighbours 3 O at 1.65–1.74 Å
Se ×4 at 0.2984 0.6938 0.8671; neighbours 3 O at 1.67–1.75 Å
O ×4 at 0.7753 0.7248 0.7437; neighbours 1 Se at 1.77 Å, 1 V at 1.90 Å, 2 Ba at 2.91–3.00 Å
O ×4 at 0.6184 0.5772 0.6482; neighbours 1 Se at 1.67 Å, 3 Ba at 2.68–3.06 Å
O ×4 at 0.8495 0.6448 0.6149; neighbours 1 Se at 1.66 Å, 2 Ba at 2.76–2.97 Å
O ×4 at 0.9975 0.8985 0.9816; neighbours 1 Se at 1.73 Å, 1 V at 1.99 Å, 1 Ba at 3.12 Å
O ×4 at 0.9593 0.8630 0.8036; neighbours 1 Se at 1.74 Å, 1 V at 1.98 Å, 1 Ba at 2.67 Å
O ×4 at 0.2631 0.9480 0.9654; neighbours 1 Se at 1.66 Å, 3 Ba at 2.80–2.99 Å
O ×4 at 0.6916 0.7884 0.8790; neighbours 1 V at 1.65 Å, 3 Ba at 2.70–3.13 Å
O ×4 at 0.0344 0.7244 0.9871; neighbours 1 V at 1.64 Å, 2 Ba at 2.85–2.94 Å
O ×4 at 0.6008 0.3938 0.8739; neighbours 1 Se at 1.74 Å, 1 V at 2.02 Å, 2 Ba at 3.13–3.38 Å
O ×4 at 0.7309 0.5412 0.9245; neighbours 1 Se at 1.73 Å, 1 V at 2.02 Å, 1 Ba at 2.80 Å
O ×4 at 0.8626 0.4319 0.8450; neighbours 1 Se at 1.65 Å, 2 Ba at 2.82–2.95 Å
O ×4 at 0.4627 0.6307 0.8678; neighbours 1 Se at 1.75 Å, 1 V at 1.94 Å, 2 Ba at 2.94 Å
O ×4 at 0.4469 0.7547 0.9859; neighbours 1 Se at 1.67 Å, 3 Ba at 2.75–3.08 Å
O ×4 at 0.2364 0.7602 0.7557; neighbours 1 Se at 1.67 Å, 3 Ba at 2.80–3.06 Å
O ×4 at 0.3418 0.5053 0.7002; neighbours 1 V at 1.64 Å, 2 Ba at 2.94–3.05 Å
O ×4 at 0.3270 0.4737 0.8799; neighbours 1 V at 1.64 Å, 1 Ba at 2.92 Å
Volume 388.7 Å³ per formula unit, formation energy -5015 kJ/mol

### BaZnSe2O6
Space group P2_1/c (No. 14), 40 atoms in the conventional cell
Cell: a = 5.754 Å, b = 12.985 Å, c = 8.559 Å, β = 93.04 °
Ba ×4 at 0.7866 0.2997 0.2990; neighbours 9 O at 2.68–3.05 Å
Zn ×4 at 0.6498 0.6358 0.4144; neighbours 4 O at 1.94–2.06 Å
Se ×4 at 0.7427 0.4922 0.7134; neighbours 3 O at 1.67–1.70 Å
Se ×4 at 0.2458 0.3680 0.9532; neighbours 3 O at 1.67–1.71 Å
O ×4 at 0.8176 0.6734 0.2328; neighbours 1 Se at 1.70 Å, 1 Zn at 1.94 Å, 1 Ba at 2.83 Å
O ×4 at 0.9965 0.8269 0.4673; neighbours 1 Se at 1.67 Å, 2 Ba at 2.68–2.83 Å
O ×4 at 0.8462 0.5780 0.5845; neighbours 1 Se at 1.70 Å, 1 Zn at 1.95 Å, 1 Ba at 2.79 Å
O ×4 at 0.6997 0.3797 0.6131; neighbours 1 Se at 1.70 Å, 1 Zn at 2.02 Å, 2 Ba at 2.85–2.95 Å
O ×4 at 0.4615 0.9758 0.2196; neighbours 1 Se at 1.67 Å, 1 Ba at 2.70 Å
O ×4 at 0.5487 0.7794 0.4871; neighbours 1 Se at 1.71 Å, 1 Zn at 2.06 Å, 2 Ba at 2.92–3.05 Å
Volume 159.7 Å³ per formula unit, formation energy -1689 kJ/mol

### BaZnSe2O6
Space group P2_1/c (No. 14), 40 atoms in the conventional cell
Cell: a = 5.511 Å, b = 16.390 Å, c = 8.485 Å, β = 123.53 °
Ba ×4 at 0.9856 0.7827 0.3501; neighbours 11 O at 2.77–3.30 Å
Zn ×4 at 0.7445 0.5793 0.0930; neighbours 4 O at 1.94–1.98 Å
Se ×4 at 0.4604 0.8667 0.8356; neighbours 3 O at 1.66–1.71 Å
Se ×4 at 0.7119 0.4348 0.3327; neighbours 3 O at 1.66–1.71 Å
O ×4 at 0.0932 0.8511 0.6898; neighbours 1 Se at 1.71 Å, 1 Zn at 1.98 Å, 2 Ba at 2.81–2.83 Å
O ×4 at 0.5547 0.7803 0.9579; neighbours 1 Se at 1.66 Å, 3 Ba at 2.83–3.15 Å
O ×4 at 0.5509 0.8477 0.6764; neighbours 1 Se at 1.71 Å, 1 Zn at 1.98 Å, 2 Ba at 2.93–3.00 Å
O ×4 at 0.3588 0.4105 0.1688; neighbours 1 Se at 1.70 Å, 1 Zn at 1.97 Å, 1 Ba at 2.77 Å
O ×4 at 0.8825 0.3458 0.4010; neighbours 1 Se at 1.66 Å, 2 Ba at 2.78–2.80 Å
O ×4 at 0.8046 0.4674 0.1811; neighbours 1 Se at 1.71 Å, 1 Zn at 1.94 Å, 1 Ba at 3.30 Å
Volume 159.7 Å³ per formula unit, formation energy -1700 kJ/mol

### Ba2Si3O8
Space group P2_1 (No. 4), 52 atoms in the conventional cell
Cell: a = 12.395 Å, b = 4.661 Å, c = 13.921 Å, β = 93.57 °
Ba ×2 at 0.3560 0.7059 0.5305; neighbours 9 O at 2.65–3.57 Å
Ba ×2 at 0.9180 0.7369 0.8893; neighbours 8 O at 2.69–3.09 Å
Ba ×2 at 0.9170 0.6938 0.3888; neighbours 8 O at 2.72–3.06 Å
Ba ×2 at 0.3569 0.6921 0.0325; neighbours 8 O at 2.65–3.05 Å
Si ×2 at 0.8505 0.7614 0.6116; neighbours 4 O at 1.59–1.66 Å
Si ×2 at 0.2236 0.7681 0.2754; neighbours 4 O at 1.58–1.64 Å
Si ×2 at 0.2231 0.6690 0.7749; neighbours 4 O at 1.58–1.64 Å
Si ×2 at 0.4750 0.7651 0.3125; neighbours 4 O at 1.58–1.64 Å
Si ×2 at 0.4713 0.7638 0.8122; neighbours 4 O at 1.58–1.64 Å
Si ×2 at 0.1504 0.1676 0.8883; neighbours 4 O at 1.60–1.67 Å
O ×2 at 0.0289 0.1914 0.4156; neighbours 1 Si at 1.60 Å, 3 Ba at 2.72–2.76 Å
O ×2 at 0.7874 0.1884 0.8347; neighbours 1 Si at 1.58 Å, 3 Ba at 2.65–3.09 Å
O ×2 at 0.1457 0.5968 0.3474; neighbours 2 Si at 1.64–1.66 Å, 2 Ba at 2.96–3.57 Å
O ×2 at 0.3424 0.7282 0.8276; neighbours 2 Si at 1.63 Å, 1 Ba at 2.85 Å
O ×2 at 0.8106 0.8353 0.2086; neighbours 2 Si at 1.63–1.66 Å, 1 Ba at 2.84 Å
O ×2 at 0.4647 0.1848 0.5882; neighbours 1 Si at 1.58 Å, 3 Ba at 2.70–2.87 Å
O ×2 at 0.2357 0.1905 0.9785; neighbours 1 Si at 1.60 Å, 3 Ba at 2.74–2.85 Å
O ×2 at 0.7648 0.7206 0.5224; neighbours 1 Si at 1.59 Å, 3 Ba at 2.73–2.90 Å
O ×2 at 0.8603 0.3382 0.1577; neighbours 2 Si at 1.64–1.67 Å, 1 Ba at 2.90 Å
O ×2 at 0.0305 0.2471 0.9155; neighbours 1 Si at 1.60 Å, 3 Ba at 2.69–2.77 Å
O ×2 at 0.4965 0.0984 0.7860; neighbours 2 Si at 1.63 Å, 1 Ba at 3.05 Å
O ×2 at 0.4657 0.1818 0.0897; neighbours 1 Si at 1.58 Å, 3 Ba at 2.74–2.86 Å
O ×2 at 0.5018 0.0990 0.2869; neighbours 2 Si at 1.63 Å, 1 Ba at 3.04 Å
O ×2 at 0.8163 0.5985 0.7109; neighbours 2 Si at 1.63–1.66 Å, 1 Ba at 2.79 Å
O ×2 at 0.3454 0.7352 0.3256; neighbours 2 Si at 1.63 Å, 1 Ba at 2.85 Å
O ×2 at 0.2130 0.7361 0.6637; neighbours 1 Si at 1.58 Å, 3 Ba at 2.65–3.06 Å
Volume 200.7 Å³ per formula unit, formation energy -4199 kJ/mol

### BaSiO3
Space group Pm-3m (No. 221), 5 atoms in the conventional cell
Cell: a = 3.767 Å
Ba ×1 at 0.5000 0.5000 0.5000; neighbours 12 O at 2.66 Å
Si ×1 at 0.0000 0.0000 0.0000; neighbours 6 O at 1.88 Å
O ×3 at 0.0000 0.0000 0.5000; neighbours 2 Si at 1.88 Å, 4 Ba at 2.66 Å
Volume 53.4 Å³ per formula unit, formation energy -1392 kJ/mol

### BaSiO3
Space group C2/c (No. 15), 60 atoms in the conventional cell
Cell: a = 12.896 Å, b = 7.465 Å, c = 11.281 Å, β = 111.81 °
Ba ×4 at 0.2500 0.2500 0.5000; neighbours 8 O at 2.68–2.82 Å
Ba ×8 at 0.4124 0.7383 0.5009; neighbours 8 O at 2.64–2.87 Å
Si ×8 at 0.3809 0.9627 0.7534; neighbours 4 O at 1.59–1.67 Å
Si ×4 at 0.5000 0.3217 0.7500; neighbours 4 O at 1.59–1.67 Å
O ×8 at 0.2850 0.9119 0.6205; neighbours 1 Si at 1.59 Å, 3 Ba at 2.65–2.82 Å
O ×8 at 0.3751 0.9121 0.8879; neighbours 1 Si at 1.59 Å, 3 Ba at 2.68–2.87 Å
O ×8 at 0.3986 0.1845 0.7520; neighbours 2 Si at 1.67 Å, 2 Ba at 2.81 Å
O ×8 at 0.4550 0.4243 0.6167; neighbours 1 Si at 1.59 Å, 3 Ba at 2.64–2.80 Å
O ×4 at 0.5000 0.8789 0.7500; neighbours 2 Si at 1.67 Å, 2 Ba at 2.81 Å
Volume 84.0 Å³ per formula unit, formation energy -1633 kJ/mol

### Ba2Si3O8
Space group P2_1/c (No. 14), 52 atoms in the conventional cell
Cell: a = 12.422 Å, b = 4.662 Å, c = 13.912 Å, β = 93.50 °
Ba ×4 at 0.1442 0.2525 0.9680; neighbours 9 O at 2.67–3.55 Å
Ba ×4 at 0.4177 0.7715 0.8892; neighbours 8 O at 2.64–3.04 Å
Si ×4 at 0.0263 0.3220 0.6875; neighbours 4 O at 1.58–1.64 Å
Si ×4 at 0.2766 0.3221 0.7232; neighbours 4 O at 1.58–1.64 Å
Si ×4 at 0.3509 0.8161 0.6105; neighbours 4 O at 1.60–1.66 Å
O ×4 at 0.9996 0.6558 0.7133; neighbours 2 Si at 1.63 Å, 1 Ba at 3.03 Å
O ×4 at 0.9645 0.2372 0.5892; neighbours 1 Si at 1.58 Å, 3 Ba at 2.73–2.88 Å
O ×4 at 0.1552 0.2933 0.6725; neighbours 2 Si at 1.63 Å, 1 Ba at 2.85 Å
O ×4 at 0.2878 0.2389 0.8332; neighbours 1 Si at 1.58 Å, 3 Ba at 2.67–3.04 Å
O ×4 at 0.3177 0.6521 0.7102; neighbours 2 Si at 1.63–1.66 Å, 1 Ba at 2.77 Å
O ×4 at 0.4717 0.7493 0.0837; neighbours 1 Si at 1.60 Å, 3 Ba at 2.64–2.80 Å
O ×4 at 0.2655 0.7309 0.0216; neighbours 1 Si at 1.60 Å, 3 Ba at 2.73–2.93 Å
O ×4 at 0.3534 0.3479 0.1503; neighbours 2 Si at 1.64–1.66 Å, 2 Ba at 2.98–3.55 Å
Volume 201.0 Å³ per formula unit, formation energy -4200 kJ/mol

### Ba3SiO
Space group Pnma (No. 62), 20 atoms in the conventional cell
Cell: a = 7.568 Å, b = 10.676 Å, c = 7.477 Å
Ba ×4 at 0.4855 0.7500 0.0736; neighbours 2 O at 2.73 Å, 2 Si at 3.29–3.49 Å
Ba ×8 at 0.2155 0.0385 0.2150; neighbours 2 O at 2.72 Å, 3 Si at 3.31–3.78 Å
Si ×4 at 0.9677 0.2500 0.0107; neighbours 8 Ba at 3.29–3.78 Å
O ×4 at 0.5000 0.5000 0.0000; neighbours 6 Ba at 2.72 Å
Volume 151.0 Å³ per formula unit, formation energy -679 kJ/mol